## CdAl2M4, M = O, S and Se, space group Fd-3m (No. 227) (calculated, ±0.7 kcal/mol per atom)

compound  a (Å)   M–Al distance (Å)  formation energy (kcal/mol)
CdAl2O4   8.338   1.93               -460
CdAl2S4   10.227  2.42               -194
CdAl2Se4  10.763  2.55               -157

---

## XC, X = Zr, Mo, Tc, Ru, Rh and Cd, space group Fm-3m (No. 225) (±1.2 kcal/mol per atom)

compound  a (Å)  volume per formula unit (Å³)  X–C distance (Å)  formation energy from the elements (kcal/mol)
ZrC       4.686  25.7                          2.34              -47
MoC       4.348  20.5                          2.17              6
TcC       4.301  19.9                          2.15              27
RuC       4.282  19.6                          2.14              43
RhC       4.301  19.9                          2.15              48
CdC       4.804  27.7                          2.40              89

---

## CdA, A = O, Se and Te, space group Fm-3m (No. 225) (±0.7 kcal/mol per atom)

compound  a (Å)  A–Cd distance (Å)  energy of formation (kcal/mol)
CdO       4.672  2.34               -61
CdSe      5.622  2.81               -30
CdTe      6.005  3.00               -18

---

## LCl2, L = Mn, Fe, Co and Ni, space group R-3m (No. 166) (±0.03 eV/atom)

compound  a (Å)  c (Å)   volume per formula unit (Å³)  L–Cl distance (Å)  energy of formation (eV/atom)
MnCl2     3.690  17.421  68.5                          2.54               -1.707
FeCl2     3.576  17.406  64.2                          2.47               -1.193
CoCl2     3.541  17.242  62.4                          2.44               -1.084
NiCl2     3.455  17.177  59.2                          2.39               -1.079

---

## XCo2O4, X = Zn, Cd and Hg, space group Fd-3m (No. 227) (±3 kJ/mol per atom)

{"compound": "ZnCo2O4", "a (Å)": "8.052", "volume per formula unit (Å³)": "65.3", "X–O distance (Å)": "1.94", "formation energy (kJ/mol)": "-1037"}
{"compound": "CdCo2O4", "a (Å)": "8.322", "volume per formula unit (Å³)": "72.0", "X–O distance (Å)": "2.10", "formation energy (kJ/mol)": "-896"}
{"compound": "HgCo2O4", "a (Å)": "8.384", "volume per formula unit (Å³)": "73.7", "X–O distance (Å)": "2.14", "formation energy (kJ/mol)": "-704"}

---

## CdCr2Z4, Z = O, S and Se, space group Fd-3m (No. 227) (±0.03 eV/atom)

CdCr2O4: a 8.576 Å; volume per formula unit 78.8 Å³; Z–Cr distance 2.00 Å; energy of formation -2.112 eV/atom. CdCr2S4: a 10.217 Å; volume per formula unit 133.3 Å³; Z–Cr distance 2.41 Å; energy of formation -0.918 eV/atom. CdCr2Se4: a 10.716 Å; volume per formula unit 153.8 Å³; Z–Cr distance 2.53 Å; energy of formation -0.750 eV/atom.